## Relaxed crystal structures (computed, ±3 kJ/mol per atom)

### Mg2BiNb2O8
Space group C2 (No. 5), 52 atoms in the conventional cell
Cell: a = 21.384 Å, b = 5.953 Å, c = 5.241 Å, β = 95.54 °
Mg ×4 at 0.7726 0.3563 0.0023; neighbours 6 O at 1.98–2.49 Å
Mg ×4 at 0.7307 0.1421 0.4979; neighbours 6 O at 1.98–2.40 Å
Nb ×4 at 0.6336 0.3405 0.9554; neighbours 6 O at 1.79–2.28 Å
Nb ×4 at 0.8694 0.1609 0.5470; neighbours 6 O at 1.79–2.32 Å
Bi ×2 at 0.5000 0.8797 0.0000; neighbours 4 O at 2.28–2.55 Å
Bi ×2 at 0.0000 0.6493 0.5000; neighbours 4 O at 2.34–2.43 Å
O ×4 at 0.5891 0.3937 0.6169; neighbours 2 Nb at 1.96–2.05 Å, 1 Bi at 2.43 Å
O ×4 at 0.9114 0.0992 0.8832; neighbours 2 Nb at 1.93–2.04 Å, 1 Bi at 2.55 Å
O ×4 at 0.5829 0.1222 0.0505; neighbours 1 Nb at 1.79 Å, 1 Bi at 2.28 Å
O ×4 at 0.9239 0.3650 0.4490; neighbours 1 Nb at 1.79 Å, 1 Bi at 2.34 Å
O ×4 at 0.6937 0.3967 0.2762; neighbours 3 Mg at 2.02–2.40 Å, 2 Nb at 2.04–2.32 Å
O ×4 at 0.6973 0.8546 0.3495; neighbours 1 Nb at 1.95 Å, 3 Mg at 1.98–2.09 Å
O ×4 at 0.7996 0.6497 0.1513; neighbours 1 Nb at 1.95 Å, 3 Mg at 1.98–2.07 Å
O ×4 at 0.6921 0.6050 0.7733; neighbours 3 Mg at 2.01–2.49 Å, 2 Nb at 2.06–2.28 Å
Volume 166.0 Å³ per formula unit, formation energy -3271 kJ/mol

### MgBi3NbO7
Space group P1 (No. 1), 12 atoms in the conventional cell
Cell: a = 3.591 Å, b = 3.594 Å, c = 15.842 Å, α = 83.50 °, β = 83.54 °, γ = 60.10 °
Mg ×1 at 0.2744 0.8043 0.0933; neighbours 4 O at 1.96–2.13 Å
Nb ×1 at 0.5007 0.9747 0.4884; neighbours 8 O at 2.01–2.23 Å
Bi ×1 at 0.6692 0.1987 0.9103; neighbours 2 O at 2.38–2.40 Å
Bi ×1 at 0.8758 0.4045 0.2915; neighbours 7 O at 2.34–2.58 Å
Bi ×1 at 0.0796 0.6061 0.6850; neighbours 7 O at 2.34–2.57 Å
O ×1 at 0.5197 0.0469 0.3607; neighbours 1 Nb at 2.01 Å, 3 Bi at 2.34 Å
O ×1 at 0.1341 0.6605 0.5216; neighbours 3 Nb at 2.07–2.23 Å, 1 Bi at 2.57 Å
O ×1 at 0.2327 0.7628 0.2181; neighbours 1 Mg at 1.96 Å, 3 Bi at 2.37 Å
O ×1 at 0.8224 0.3477 0.4560; neighbours 3 Nb at 2.05–2.20 Å, 1 Bi at 2.58 Å
O ×1 at 0.7212 0.2486 0.7589; neighbours 4 Bi at 2.38 Å
O ×1 at 0.4357 0.9629 0.6165; neighbours 1 Nb at 2.02 Å, 3 Bi at 2.34 Å
O ×1 at 0.6178 0.1478 0.0633; neighbours 3 Mg at 2.13 Å, 1 Bi at 2.40 Å
Volume 175.7 Å³ per formula unit, formation energy -2002 kJ/mol

### MgBi3NbO7
Space group P1 (No. 1), 12 atoms in the conventional cell
Cell: a = 3.822 Å, b = 5.134 Å, c = 11.978 Å, α = 98.93 °, β = 92.63 °, γ = 107.06 °
Mg ×1 at 0.7189 0.3991 0.6318; neighbours 5 O at 1.96–2.03 Å
Nb ×1 at 0.0334 0.9909 0.4944; neighbours 5 O at 1.78–1.98 Å
Bi ×1 at 0.1177 0.8579 0.0939; neighbours 2 O at 2.13–2.19 Å
Bi ×1 at 0.7068 0.2538 0.2599; neighbours 4 O at 2.16–2.87 Å
Bi ×1 at 0.4133 0.8857 0.7942; neighbours 3 O at 2.01–2.24 Å
O ×1 at 0.0052 0.0012 0.3356; neighbours 1 Nb at 1.91 Å, 2 Bi at 2.22–2.87 Å
O ×1 at 0.1168 0.2883 0.1405; neighbours 3 Bi at 2.16–2.68 Å
O ×1 at 0.5662 0.0756 0.4996; neighbours 2 Nb at 1.95 Å, 1 Mg at 2.03 Å
O ×1 at 0.8972 0.6474 0.5236; neighbours 1 Nb at 1.78 Å, 1 Mg at 1.96 Å
O ×1 at 0.8342 0.6593 0.7800; neighbours 1 Mg at 1.99 Å, 2 Bi at 2.16–2.24 Å
O ×1 at 0.1652 0.2632 0.6383; neighbours 1 Nb at 1.98 Å, 2 Mg at 2.03 Å
O ×1 at 0.4794 0.9370 0.9641; neighbours 2 Bi at 2.01–2.13 Å
Volume 220.9 Å³ per formula unit, formation energy -1983 kJ/mol

### Mg14BiNbO16
Space group Pm (No. 6), 32 atoms in the conventional cell
Cell: a = 8.488 Å, b = 4.088 Å, c = 10.137 Å, β = 93.08 °
Mg ×1 at 0.9710 0.5000 0.5425; neighbours 5 O at 1.95–2.24 Å
Mg ×1 at 0.4913 0.5000 0.0144; neighbours 6 O at 2.02–2.16 Å
Mg ×1 at 0.0161 0.0000 0.2087; neighbours 5 O at 2.01–2.17 Å
Mg ×1 at 0.9667 0.0000 0.7498; neighbours 6 O at 2.00–2.48 Å
Mg ×1 at 0.5019 0.0000 0.2420; neighbours 6 O at 2.02–2.36 Å
Mg ×1 at 0.4885 0.0000 0.8059; neighbours 5 O at 2.04–2.10 Å
Mg ×1 at 0.2607 0.0000 0.0296; neighbours 5 O at 1.99–2.15 Å
Mg ×1 at 0.2076 0.0000 0.5323; neighbours 4 O at 2.04–2.11 Å
Mg ×1 at 0.7351 0.0000 0.0096; neighbours 6 O at 2.04–2.34 Å
Mg ×1 at 0.7872 0.0000 0.4192; neighbours 5 O at 1.94–2.09 Å
Mg ×1 at 0.2577 0.5000 0.2869; neighbours 5 O at 2.08–2.23 Å
Mg ×1 at 0.2483 0.5000 0.7745; neighbours 5 O at 2.03–2.19 Å
Mg ×1 at 0.7583 0.5000 0.2186; neighbours 6 O at 1.95–2.23 Å
Mg ×1 at 0.7253 0.5000 0.7942; neighbours 5 O at 2.04–2.28 Å
Nb ×1 at 0.0022 0.5000 0.9895; neighbours 6 O at 2.05–2.28 Å
Bi ×1 at 0.5581 0.5000 0.5350; neighbours 4 O at 2.27–2.85 Å
O ×1 at 0.2493 0.5000 0.9798; neighbours 4 Mg at 2.06–2.11 Å, 1 Nb at 2.11 Å
O ×1 at 0.1886 0.5000 0.4808; neighbours 4 Mg at 1.98–2.11 Å
O ×1 at 0.7449 0.5000 0.0089; neighbours 5 Mg at 2.05–2.17 Å, 1 Nb at 2.20 Å
O ×1 at 0.7948 0.5000 0.4106; neighbours 4 Mg at 1.95–2.05 Å, 1 Bi at 2.43 Å
O ×1 at 0.2531 0.0000 0.2329; neighbours 5 Mg at 2.01–2.12 Å
O ×1 at 0.2529 0.0000 0.7345; neighbours 5 Mg at 2.07–2.44 Å
O ×1 at 0.7760 0.0000 0.2131; neighbours 6 Mg at 2.04–2.36 Å
O ×1 at 0.7355 0.0000 0.8082; neighbours 5 Mg at 2.04–2.10 Å
O ×1 at 0.0090 0.0000 0.9939; neighbours 2 Nb at 2.05 Å, 4 Mg at 2.15–2.48 Å
O ×1 at 0.9701 0.0000 0.5524; neighbours 5 Mg at 2.00–2.05 Å
O ×1 at 0.4924 0.0000 0.0104; neighbours 6 Mg at 1.99–2.35 Å
O ×1 at 0.5610 0.0000 0.4375; neighbours 2 Mg at 1.94–2.02 Å, 2 Bi at 2.27 Å
O ×1 at 0.0187 0.5000 0.1991; neighbours 4 Mg at 2.05–2.23 Å, 1 Nb at 2.12 Å
O ×1 at 0.9900 0.5000 0.7643; neighbours 5 Mg at 2.06–2.28 Å, 1 Nb at 2.28 Å
O ×1 at 0.5012 0.5000 0.2141; neighbours 5 Mg at 2.02–2.23 Å
O ×1 at 0.4865 0.5000 0.8068; neighbours 5 Mg at 2.03–2.10 Å, 1 Bi at 2.85 Å
Volume 351.2 Å³ per formula unit, formation energy -8255 kJ/mol